# Crystal structures (calculated, ±0.05 eV/atom)

### Ti2MoSn
Space group Imm2 (No. 44), 8 atoms in the conventional cell
Cell: a = 3.488 Å, b = 4.411 Å, c = 8.904 Å
Ti ×2; neighbours 4 Mo at 2.69–3.26 Å, 4 Sn at 2.81 Å, 6 Ti at 2.84–3.49 Å
Ti ×2; neighbours 4 Mo at 2.82 Å, 6 Ti at 2.84–3.49 Å, 4 Sn at 2.91–3.06 Å
Sn ×2; neighbours 8 Ti at 2.81–3.06 Å, 4 Mo at 2.87–3.09 Å
Mo ×2; neighbours 8 Ti at 2.69–3.26 Å, 4 Sn at 2.87–3.09 Å, 2 Mo at 3.49 Å
Volume 68.5 Å³ per formula unit, formation energy -0.239 eV/atom

### Sr3Mo
Space group Fm-3m (No. 225), 16 atoms in the conventional cell
Cell: a = 8.430 Å
Sr ×8; neighbours 10 Sr at 3.65–4.21 Å, 4 Mo at 3.65 Å
Sr ×4; neighbours 8 Sr at 3.65 Å, 6 Mo at 4.21 Å
Mo ×4; neighbours 14 Sr at 3.65–4.21 Å
Volume 149.8 Å³ per formula unit, formation energy 0.933 eV/atom

### TaMo
Space group Cmmm (No. 65), 4 atoms in the conventional cell
Cell: a = 3.216 Å, b = 4.635 Å, c = 4.447 Å
Ta ×2; neighbours 8 Mo at 2.74–3.21 Å, 6 Ta at 2.82–3.22 Å
Mo ×2; neighbours 8 Ta at 2.74–3.21 Å, 6 Mo at 2.82–3.22 Å
Volume 33.1 Å³ per formula unit, formation energy -0.094 eV/atom

### TiTa2Mo
Space group P4/mmm (No. 123), 4 atoms in the conventional cell
Cell: a = 3.216 Å, c = 6.600 Å
Ta ×2; neighbours 4 Mo at 2.76 Å, 4 Ti at 2.86 Å, 6 Ta at 3.12–3.48 Å
Ti ×1; neighbours 8 Ta at 2.86 Å, 4 Ti at 3.22 Å, 2 Mo at 3.30 Å
Mo ×1; neighbours 8 Ta at 2.76 Å, 4 Mo at 3.22 Å, 2 Ti at 3.30 Å
Volume 68.2 Å³ per formula unit, formation energy -0.027 eV/atom